# Polymorphs of Nd2Si3 (calculated, from a machine-learned potential, ±7 meV/atom)

1) P-6m2, 113.7 Å³ per formula unit, energy above the lowest 163 meV/atom
   Nd: 9 Si at 3.05–3.12 Å, 8 Nd at 3.98–4.18 Å
   Si: 3 Si at 2.32 Å, 6 Nd at 3.12 Å
   Si: 6 Nd at 3.05 Å
   Si: 3 Si at 2.32 Å, 6 Nd at 3.12 Å
2) Imm2, 113.6 Å³ per formula unit, energy above the lowest 0 meV/atom
   Nd: 8 Si at 3.00–3.16 Å, 8 Nd at 3.93–4.14 Å
   Nd: 10 Si at 3.06–3.19 Å, 8 Nd at 3.93–4.14 Å
   Si: 1 Si at 2.32 Å, 6 Nd at 3.00–3.11 Å
   Si: 2 Si at 2.38 Å, 6 Nd at 3.04–3.19 Å
   Si: 3 Si at 2.32–2.38 Å, 6 Nd at 3.06–3.16 Å

* * *

# Polymorphs of Nd2SiTeO4

A) Pbcm, 124.4 Å³ per formula unit, energy above the lowest 0 meV/atom
   Nd: 6 O at 2.49–2.51 Å, 4 Te at 3.32–3.62 Å
   Nd: 6 O at 2.45–2.58 Å, 3 Te at 3.15–3.32 Å
   Si: 4 O at 1.63–1.64 Å
   Te: 7 Nd at 3.15–3.62 Å
   O: 1 Si at 1.63 Å, 3 Nd at 2.49–2.58 Å
   O: 1 Si at 1.64 Å, 3 Nd at 2.45–2.49 Å
B) P2_1/c, 134.2 Å³ per formula unit, energy above the lowest 17 meV/atom
   Nd: 4 O at 2.48–2.51 Å, 4 Te at 3.16–3.38 Å
   Nd: 8 O at 2.34–2.98 Å, 2 Te at 3.27–4.17 Å
   Si: 4 O at 1.61–1.64 Å
   Te: 6 Nd at 3.16–4.17 Å
   O: 1 Si at 1.64 Å, 3 Nd at 2.49–2.54 Å
   O: 1 Si at 1.61 Å, 3 Nd at 2.34–2.98 Å
   O: 1 Si at 1.62 Å, 3 Nd at 2.40–2.67 Å
   O: 1 Si at 1.63 Å, 3 Nd at 2.42–2.67 Å